Crystal structures (calculated, ±1.2 kcal/mol per atom)

ZnTi2O4
Space group Cm (No. 8), 112 atoms in the conventional cell
Cell: a = 10.609 Å, b = 5.886 Å, c = 19.874 Å, β = 100.58 °
Ti ×4 at 0.3764 0.2379 0.8732; neighbours 6 O at 2.03–2.13 Å, 2 Ti at 2.77–2.80 Å
Ti ×2 at 0.2632 0.0000 0.7574; neighbours 6 O at 2.03–2.13 Å, 2 Ti at 2.77 Å
Ti ×2 at 0.1601 0.0000 0.4644; neighbours 4 O at 1.92–1.95 Å
Ti ×4 at 0.1387 0.7724 0.6269; neighbours 6 O at 1.96–2.15 Å, 1 Ti at 2.68 Å
Ti ×2 at 0.1050 0.5000 0.7797; neighbours 4 O at 1.83–1.85 Å
Ti ×2 at 0.8968 0.5000 0.2167; neighbours 4 O at 1.84 Å
Ti ×4 at 0.8730 0.2293 0.3756; neighbours 6 O at 1.97–2.20 Å, 1 Ti at 2.70 Å
Ti ×2 at 0.8489 0.0000 0.5397; neighbours 4 O at 1.89–1.97 Å
Ti ×4 at 0.6106 0.2701 0.1187; neighbours 6 O at 2.03–2.23 Å, 2 Ti at 2.71–2.74 Å
Ti ×2 at 0.0939 0.0000 0.2809; neighbours 4 O at 1.92–1.95 Å
Ti ×2 at 0.0013 0.0000 0.0029; neighbours 6 O at 2.04–2.10 Å, 2 Ti at 2.74 Å
Ti ×2 at 0.8423 0.5000 0.0269; neighbours 4 O at 1.84–1.86 Å
Zn ×2 at 0.1610 0.5000 0.9681; neighbours 4 O at 1.96–2.01 Å
Zn ×2 at 0.1161 0.0000 0.8772; neighbours 6 O at 2.06–2.16 Å
Zn ×2 at 0.9139 0.0000 0.7203; neighbours 4 O at 1.94–1.97 Å
Zn ×2 at 0.8913 0.5000 0.6288; neighbours 6 O at 2.09–2.18 Å
Zn ×2 at 0.1204 0.5000 0.3753; neighbours 6 O at 2.06–2.19 Å
Zn ×2 at 0.0033 0.5000 0.5017; neighbours 6 O at 2.08–2.13 Å
Zn ×2 at 0.8571 0.0000 0.1231; neighbours 6 O at 2.02–2.15 Å
Zn ×2 at 0.7382 0.0000 0.2474; neighbours 6 O at 2.08–2.18 Å
O ×4 at 0.0483 0.2394 0.9379; neighbours 2 Zn at 1.97–2.07 Å, 2 Ti at 2.03 Å
O ×2 at 0.9338 0.0000 0.8195; neighbours 2 Zn at 1.94–2.06 Å, 2 Ti at 2.03 Å
O ×2 at 0.3243 0.5000 0.9349; neighbours 1 Zn at 1.96 Å, 3 Ti at 2.10 Å
O ×2 at 0.9522 0.5000 0.8104; neighbours 4 Ti at 1.83–2.13 Å
O ×4 at 0.3077 0.2334 0.6867; neighbours 2 Ti at 1.96–2.08 Å, 2 Zn at 1.97–2.09 Å
O ×4 at 0.1950 0.2425 0.8143; neighbours 3 Ti at 1.85–2.06 Å, 1 Zn at 2.16 Å
O ×2 at 0.2032 0.0000 0.5629; neighbours 3 Ti at 1.93–2.05 Å, 1 Zn at 2.18 Å
O ×2 at 0.3068 0.0000 0.9322; neighbours 3 Ti at 1.85–2.05 Å, 1 Zn at 2.12 Å
O ×2 at 0.0803 0.0000 0.6914; neighbours 1 Zn at 1.95 Å, 3 Ti at 2.03–2.13 Å
O ×4 at 0.0471 0.7467 0.4308; neighbours 2 Ti at 1.95–1.97 Å, 2 Zn at 2.06–2.13 Å
O ×2 at 0.1859 0.5000 0.5656; neighbours 3 Ti at 1.89–2.13 Å, 1 Zn at 2.11 Å
O ×4 at 0.9625 0.7469 0.5695; neighbours 2 Ti at 1.94–2.01 Å, 2 Zn at 2.08–2.10 Å
O ×2 at 0.9289 0.5000 0.3109; neighbours 3 Ti at 1.84–2.20 Å, 1 Zn at 2.19 Å
O ×2 at 0.0775 0.5000 0.6857; neighbours 3 Ti at 1.84–2.15 Å, 1 Zn at 2.09 Å
O ×2 at 0.8227 0.5000 0.4352; neighbours 3 Ti at 1.92–2.11 Å, 1 Zn at 2.12 Å
O ×2 at 0.9303 0.0000 0.3095; neighbours 3 Ti at 1.92–2.05 Å, 1 Zn at 2.18 Å
O ×4 at 0.7955 0.2536 0.1854; neighbours 2 Ti at 1.84–2.16 Å, 2 Zn at 2.10–2.12 Å
O ×4 at 0.6982 0.2403 0.3172; neighbours 2 Ti at 1.95–2.00 Å, 2 Zn at 2.08 Å
O ×2 at 0.6754 0.0000 0.0701; neighbours 2 Zn at 2.01 Å, 2 Ti at 2.04 Å
O ×2 at 0.8085 0.0000 0.4390; neighbours 3 Ti at 1.97–2.05 Å, 1 Zn at 2.16 Å
O ×2 at 0.0505 0.5000 0.1849; neighbours 3 Ti at 1.85–2.23 Å, 1 Zn at 2.14 Å
O ×2 at 0.6900 0.5000 0.0587; neighbours 4 Ti at 1.84–2.10 Å
O ×4 at 0.9312 0.2411 0.0620; neighbours 3 Ti at 1.86–2.07 Å, 1 Zn at 2.11 Å
O ×2 at 0.0483 0.0000 0.1823; neighbours 3 Ti at 1.93–2.04 Å, 1 Zn at 2.15 Å
Volume 76.2 Å³ per formula unit, formation energy -430 kcal/mol

---

MgBi2P2O9
Space group P2_12_12_1 (No. 19), 56 atoms in the conventional cell
Cell: a = 6.466 Å, b = 6.718 Å, c = 17.371 Å
Mg ×4 at 0.0002 0.4717 0.5392; neighbours 6 O at 2.00–2.31 Å
Bi ×4 at 0.5872 0.4555 0.6599; neighbours 5 O at 2.14–2.67 Å
Bi ×4 at 0.0181 0.8208 0.6815; neighbours 5 O at 2.09–2.87 Å
P ×4 at 0.5174 0.9631 0.6558; neighbours 4 O at 1.49–1.57 Å
P ×4 at 0.4836 0.4884 0.4882; neighbours 4 O at 1.50–1.58 Å
O ×4 at 0.5157 0.1891 0.0589; neighbours 1 P at 1.58 Å, 1 Bi at 2.14 Å, 1 Mg at 2.31 Å
O ×4 at 0.4879 0.3198 0.4314; neighbours 1 P at 1.50 Å, 1 Mg at 2.03 Å
O ×4 at 0.7684 0.0233 0.1975; neighbours 1 P at 1.57 Å, 1 Bi at 2.15 Å
O ×4 at 0.9087 0.5317 0.6655; neighbours 2 Bi at 2.09–2.14 Å, 1 Mg at 2.31 Å
O ×4 at 0.6832 0.4953 0.5386; neighbours 1 P at 1.56 Å, 1 Mg at 2.06 Å, 1 Bi at 2.21 Å
O ×4 at 0.9759 0.9542 0.0760; neighbours 1 P at 1.49 Å, 1 Mg at 2.01 Å
O ×4 at 0.9453 0.7575 0.3427; neighbours 1 P at 1.55 Å, 2 Bi at 2.14–2.84 Å
O ×4 at 0.6334 0.5749 0.7918; neighbours 1 P at 1.53 Å, 2 Bi at 2.45–2.87 Å
O ×4 at 0.8093 0.0143 0.4533; neighbours 1 P at 1.52 Å, 1 Mg at 2.00 Å, 1 Bi at 2.67 Å
Volume 188.7 Å³ per formula unit, formation energy -714 kcal/mol

---

SrLaMnFeO6
Space group P2/c (No. 13), 40 atoms in the conventional cell
Cell: a = 7.692 Å, b = 10.904 Å, c = 5.450 Å, β = 90.53 °
Sr ×2 at 0.0000 0.6200 0.2500; neighbours 12 O at 2.52–3.00 Å
Sr ×2 at 0.5000 0.3785 0.7500; neighbours 12 O at 2.51–3.01 Å
La ×2 at 0.0000 0.1299 0.2500; neighbours 12 O at 2.46–3.03 Å
La ×2 at 0.5000 0.8711 0.7500; neighbours 12 O at 2.47–3.03 Å
Mn ×4 at 0.7474 0.6222 0.7532; neighbours 6 O at 1.86–1.96 Å
Fe ×4 at 0.7523 0.1275 0.7471; neighbours 6 O at 1.92–2.01 Å
O ×4 at 0.2343 0.4908 0.5179; neighbours 2 Mn at 1.90–1.93 Å, 4 Sr at 2.52–2.90 Å
O ×2 at 0.5000 0.6088 0.7500; neighbours 2 Mn at 1.91 Å, 3 Sr at 2.51–2.73 Å, 1 La at 2.86 Å
O ×4 at 0.7315 0.2416 0.0351; neighbours 1 Mn at 1.91 Å, 1 Fe at 2.01 Å, 2 La at 2.47–2.66 Å, 2 Sr at 2.79–3.00 Å
O ×2 at 0.0000 0.3557 0.2500; neighbours 2 Mn at 1.96 Å, 1 La at 2.46 Å, 3 Sr at 2.74–2.88 Å
O ×4 at 0.2260 0.9874 0.5293; neighbours 2 Fe at 1.96 Å, 4 La at 2.48–3.03 Å
O ×4 at 0.7289 0.2619 0.5033; neighbours 1 Mn at 1.86 Å, 1 Fe at 1.99 Å, 2 Sr at 2.56–2.79 Å, 2 La at 2.66–2.90 Å
O ×2 at 0.5000 0.1025 0.7500; neighbours 2 Fe at 1.96 Å, 3 La at 2.52–2.74 Å, 1 Sr at 3.01 Å
O ×2 at 0.0000 0.1480 0.7500; neighbours 2 Fe at 1.92 Å, 1 Sr at 2.53 Å, 3 La at 2.73–3.03 Å
Volume 114.3 Å³ per formula unit, formation energy -622 kcal/mol

---

Pm2RuIr
Space group Fm-3m (No. 225), 16 atoms in the conventional cell
Cell: a = 6.900 Å
Pm ×8 at 0.7500 0.2500 0.2500; neighbours 4 Ru at 2.99 Å, 4 Ir at 2.99 Å, 18 Pm at 3.45–4.88 Å
Ir ×4 at 0.0000 0.0000 0.0000; neighbours 8 Pm at 2.99 Å, 6 Ru at 3.45 Å
Ru ×4 at 0.5000 0.5000 0.5000; neighbours 8 Pm at 2.99 Å, 6 Ir at 3.45 Å
Volume 82.1 Å³ per formula unit, formation energy -38 kcal/mol

---

LiMoO2
Space group P2_1/c (No. 14), 16 atoms in the conventional cell
Cell: a = 5.525 Å, b = 5.187 Å, c = 5.831 Å, β = 118.80 °
Li ×4 at 0.7380 0.9968 0.9856; neighbours 6 O at 2.04–2.17 Å
Mo ×4 at 0.7768 0.4959 0.9931; neighbours 6 O at 2.05–2.16 Å, 1 Mo at 2.43 Å
O ×4 at 0.5878 0.2344 0.6673; neighbours 3 Li at 2.04–2.14 Å, 3 Mo at 2.14–2.16 Å
O ×4 at 0.9101 0.7651 0.8175; neighbours 3 Mo at 2.05–2.08 Å, 3 Li at 2.05–2.17 Å
Volume 36.6 Å³ per formula unit, formation energy -176 kcal/mol

---

La2Ti3O9
Space group P-1 (No. 2), 28 atoms in the conventional cell
Cell: a = 5.832 Å, b = 7.901 Å, c = 8.835 Å, α = 108.60 °, β = 107.70 °, γ = 91.17 °
La ×2 at 0.8134 0.1876 0.5857; neighbours 9 O at 2.36–3.16 Å
La ×2 at 0.1211 0.1943 0.2123; neighbours 9 O at 2.35–2.87 Å
Ti ×2 at 0.4247 0.0748 0.8475; neighbours 5 O at 1.84–2.03 Å
Ti ×2 at 0.7623 0.4806 0.9944; neighbours 6 O at 1.89–2.04 Å, 1 Ti at 2.75 Å
Ti ×2 at 0.3430 0.4960 0.6602; neighbours 4 O at 1.76–1.85 Å
O ×2 at 0.7154 0.0054 0.9995; neighbours 2 Ti at 2.02 Å, 2 La at 2.48–2.59 Å
O ×2 at 0.1191 0.0045 0.6889; neighbours 1 Ti at 1.84 Å, 3 La at 2.46–2.59 Å
O ×2 at 0.5811 0.0253 0.6890; neighbours 1 Ti at 1.84 Å, 3 La at 2.40–2.80 Å
O ×2 at 0.9920 0.3269 0.9423; neighbours 2 Ti at 1.89 Å, 2 La at 2.81 Å
O ×2 at 0.4462 0.3250 0.9322; neighbours 3 Ti at 1.86–2.04 Å
O ×2 at 0.1517 0.3057 0.4994; neighbours 1 Ti at 1.77 Å, 2 La at 2.35–2.58 Å
O ×2 at 0.5833 0.3179 0.3924; neighbours 1 Ti at 1.76 Å, 2 La at 2.36–2.65 Å
O ×2 at 0.6595 0.4647 0.7609; neighbours 2 Ti at 1.85–1.93 Å, 2 La at 2.60–2.87 Å
O ×2 at 0.1479 0.5595 0.7934; neighbours 2 Ti at 1.84–1.92 Å, 2 La at 2.53–3.16 Å
Volume 182.2 Å³ per formula unit, formation energy -1133 kcal/mol